## Relaxed crystal structures (calculated, from a machine-learned potential, ±0.05 eV/atom)

### Hf2BBi
Space group R3m (No. 160), 12 atoms in the conventional cell
Cell: a = 3.495 Å, c = 21.518 Å
Hf ×3 at 0.0000 0.0000 0.0258; neighbours 3 B at 2.38 Å, 3 Bi at 3.10 Å, 9 Hf at 3.18–3.50 Å
Hf ×3 at 0.6667 0.3333 0.1400; neighbours 3 B at 2.34 Å, 3 Bi at 3.10 Å, 9 Hf at 3.18–3.50 Å
Bi ×3 at 0.0000 0.0000 0.2496; neighbours 6 Hf at 3.10 Å, 6 Bi at 3.50 Å
B ×3 at 0.3333 0.6667 0.0847; neighbours 6 Hf at 2.34–2.38 Å
Volume 75.9 Å³ per formula unit, formation energy -0.580 eV/atom

---

### Ba2LaI7
Space group C2/c (No. 15), 40 atoms in the conventional cell
Cell: a = 18.234 Å, b = 9.041 Å, c = 11.415 Å, β = 123.19 °
Ba ×8 at 0.8042 0.4961 0.2017; neighbours 9 I at 3.43–3.96 Å
La ×4 at 0.5000 0.5099 0.7500; neighbours 9 I at 3.26–3.48 Å
I ×8 at 0.9120 0.1612 0.4189; neighbours 2 La at 3.48 Å, 2 Ba at 3.70–3.72 Å
I ×8 at 0.8030 0.8797 0.1446; neighbours 1 La at 3.26 Å, 3 Ba at 3.43–3.53 Å
I ×8 at 0.6321 0.2464 0.9706; neighbours 1 La at 3.34 Å, 3 Ba at 3.54–3.96 Å
I ×4 at 0.5000 0.8844 0.7500; neighbours 1 La at 3.39 Å, 2 Ba at 3.47 Å
Volume 393.6 Å³ per formula unit, formation energy -1.907 eV/atom